Crystal structures of Mo3WTe6Se2 (computed, ±1.9 kcal/mol)

a) P3m1, 374.4 Å³ per formula unit, relative energy 5.2 kcal/mol; a = 3.450 Å, c = 36.309 Å
   Te: 0 to 3 Mo at 2.70 Å, 0 to 3 W at 2.71 Å
   Mo: 0 to 6 Te at 2.70 Å, 0 to 6 Mo at 3.45 Å, 0 to 6 Se at 2.56 Å
   W: 6 Te at 2.71 Å, 6 W at 3.45 Å
   Se: 3 Mo at 2.56 Å

b) P3m1, 383.5 Å³ per formula unit, relative energy 0.0 kcal/mol; a = 3.446 Å, c = 37.289 Å
   Te: 3 Mo at 2.70 Å
   Mo: 6 Te at 2.70 Å, 6 Mo at 3.45 Å
   W: 6 Se at 2.56 Å
   Se: 3 W at 2.56 Å

c) P3m1, 383.4 Å³ per formula unit, relative energy 5.1 kcal/mol; a = 3.448 Å, c = 37.227 Å
   Te: 0 to 3 W at 2.71 Å, 0 to 3 Mo at 2.70 Å
   Mo: 0 to 6 Se at 2.56 Å, 0 to 6 Te at 2.70 Å, 0 to 6 Mo at 3.45 Å
   W: 6 Te at 2.71 Å, 6 W at 3.45 Å
   Se: 3 Mo at 2.56 Å

d) P3m1, 376.7 Å³ per formula unit, relative energy 0.4 kcal/mol; a = 3.446 Å, c = 36.628 Å
   Te: 3 Mo at 2.70 Å
   Mo: 6 Te at 2.70 Å, 6 Mo at 3.45 Å
   W: 6 Se at 2.56 Å
   Se: 3 W at 2.56 Å

e) P3m1, 376.0 Å³ per formula unit, relative energy 5.3 kcal/mol; a = 3.451 Å, c = 36.449 Å
   Te: 0 to 3 Mo at 2.70 Å, 0 to 3 W at 2.70 Å
   Mo: 0 to 6 Te at 2.70 Å, 0 to 6 Mo at 3.45 Å, 0 to 6 Se at 2.56 Å
   W: 6 Te at 2.70 Å, 6 W at 3.45 Å
   Se: 3 Mo at 2.56 Å